Crystal structure (computed, ±0.03 eV per atom)

### RbNaMg14O15
Space group Pmm2 (No. 25), 31 atoms in the conventional cell
Cell: a = 4.316 Å, b = 8.689 Å, c = 8.380 Å
Rb ×1 at 0.0000 0.0000 0.8958; neighbours 11 O at 2.32–3.74 Å
Na ×1 at 0.0000 0.5000 0.0125; neighbours 6 O at 2.11–2.32 Å
Mg ×1 at 0.0000 0.5000 0.5005; neighbours 6 O at 1.91–2.32 Å
Mg ×1 at 0.0000 0.0000 0.4778; neighbours 5 O at 1.88–2.18 Å
Mg ×2 at 0.5000 0.7427 0.0072; neighbours 6 O at 2.09–2.24 Å
Mg ×2 at 0.5000 0.7518 0.5033; neighbours 6 O at 2.06–2.19 Å
Mg ×1 at 0.5000 0.5000 0.7590; neighbours 6 O at 2.02–2.27 Å
Mg ×1 at 0.5000 0.0000 0.7480; neighbours 4 O at 1.95–2.10 Å
Mg ×1 at 0.5000 0.5000 0.2509; neighbours 6 O at 2.11–2.19 Å
Mg ×1 at 0.5000 0.0000 0.2333; neighbours 6 O at 1.96–2.36 Å
Mg ×2 at 0.0000 0.7161 0.7607; neighbours 5 O at 1.89–2.19 Å
Mg ×2 at 0.0000 0.7537 0.2400; neighbours 6 O at 2.02–2.36 Å
O ×1 at 0.0000 0.5000 0.7356; neighbours 5 Mg at 1.89–2.17 Å, 1 Na at 2.32 Å
O ×1 at 0.0000 0.5000 0.2726; neighbours 5 Mg at 1.91–2.22 Å, 1 Na at 2.18 Å
O ×1 at 0.0000 0.0000 0.2535; neighbours 5 Mg at 1.88–2.16 Å, 1 Rb at 3.00 Å
O ×2 at 0.5000 0.7607 0.7549; neighbours 6 Mg at 2.08–2.27 Å, 2 Rb at 3.22 Å
O ×2 at 0.5000 0.7518 0.2569; neighbours 6 Mg at 2.06–2.19 Å
O ×1 at 0.5000 0.5000 0.9996; neighbours 4 Mg at 2.02–2.11 Å, 2 Na at 2.16 Å
O ×1 at 0.5000 0.0000 0.9988; neighbours 4 Mg at 1.96–2.24 Å, 2 Rb at 2.32 Å
O ×1 at 0.5000 0.5000 0.5099; neighbours 6 Mg at 2.09–2.19 Å
O ×1 at 0.5000 0.0000 0.5153; neighbours 6 Mg at 1.95–2.36 Å
O ×2 at 0.0000 0.7431 0.9997; neighbours 4 Mg at 2.02–2.16 Å, 1 Na at 2.11 Å, 1 Rb at 2.40 Å
O ×2 at 0.0000 0.7668 0.5209; neighbours 6 Mg at 2.06–2.36 Å, 1 Rb at 3.74 Å
Volume 314.3 Å³ per formula unit, formation energy -83.33 eV per formula unit


RbNaMg3Zn2Si12O30
Space group C2 (No. 5), 196 atoms in the conventional cell
Cell: a = 17.515 Å, b = 10.114 Å, c = 14.350 Å, β = 90.01 °
Rb ×2 at 0.0000 0.0004 0.5000; neighbours 12 O at 3.01–3.16 Å
Rb ×2 at 0.0000 0.0001 0.0000; neighbours 12 O at 3.02–3.15 Å
Na ×4 at 0.8336 0.5001 0.2491; neighbours 9 O at 2.35–3.01 Å
Mg ×4 at 0.8335 0.4998 0.5030; neighbours 6 O at 2.05–2.11 Å
Mg ×4 at 0.8333 0.5000 0.9972; neighbours 6 O at 2.05–2.10 Å
Mg ×4 at 0.7506 0.7505 0.4998; neighbours 4 O at 1.93–1.95 Å
Zn ×2 at 0.0000 0.4996 0.5000; neighbours 4 O at 1.94–1.96 Å
Zn ×4 at 0.7500 0.7500 0.0000; neighbours 4 O at 1.94–1.96 Å
Zn ×2 at 0.0000 0.4998 0.0000; neighbours 4 O at 1.94–1.97 Å
Si ×4 at 0.1208 0.2343 0.3585; neighbours 4 O at 1.58–1.64 Å
Si ×4 at 0.3221 0.5639 0.3586; neighbours 4 O at 1.58–1.64 Å
Si ×4 at 0.0566 0.7024 0.3584; neighbours 4 O at 1.58–1.63 Å
Si ×4 at 0.1207 0.2338 0.1415; neighbours 4 O at 1.58–1.63 Å
Si ×4 at 0.3227 0.5642 0.1415; neighbours 4 O at 1.58–1.63 Å
Si ×4 at 0.0565 0.7021 0.1414; neighbours 4 O at 1.58–1.63 Å
Si ×4 at 0.8814 0.7657 0.1409; neighbours 4 O at 1.59–1.63 Å
Si ×4 at 0.6766 0.4393 0.1408; neighbours 4 O at 1.59–1.63 Å
Si ×4 at 0.9421 0.2950 0.1410; neighbours 4 O at 1.59–1.63 Å
Si ×4 at 0.8815 0.7652 0.3591; neighbours 4 O at 1.58–1.63 Å
Si ×4 at 0.6771 0.4396 0.3590; neighbours 4 O at 1.58–1.63 Å
Si ×4 at 0.9420 0.2946 0.3591; neighbours 4 O at 1.59–1.63 Å
O ×4 at 0.1705 0.3253 0.4242; neighbours 1 Si at 1.58 Å, 2 Mg at 1.93–2.05 Å
O ×4 at 0.2518 0.5933 0.4242; neighbours 1 Si at 1.58 Å, 2 Mg at 1.93–2.05 Å
O ×4 at 0.0778 0.5819 0.4239; neighbours 1 Si at 1.58 Å, 1 Zn at 1.94 Å, 1 Mg at 2.05 Å
O ×4 at 0.1700 0.3262 0.0759; neighbours 1 Si at 1.58 Å, 1 Zn at 1.94 Å, 1 Mg at 2.05 Å
O ×4 at 0.2518 0.5920 0.0760; neighbours 1 Si at 1.58 Å, 1 Zn at 1.94 Å, 1 Mg at 2.05 Å
O ×4 at 0.0781 0.5818 0.0760; neighbours 1 Si at 1.58 Å, 1 Zn at 1.94 Å, 1 Mg at 2.05 Å
O ×4 at 0.8288 0.6712 0.0801; neighbours 1 Si at 1.59 Å, 1 Zn at 1.96 Å, 1 Mg at 2.10 Å, 1 Na at 2.98 Å
O ×4 at 0.7500 0.4076 0.0800; neighbours 1 Si at 1.59 Å, 1 Zn at 1.96 Å, 1 Mg at 2.10 Å, 1 Na at 2.98 Å
O ×4 at 0.9212 0.4212 0.0802; neighbours 1 Si at 1.59 Å, 1 Zn at 1.97 Å, 1 Mg at 2.10 Å, 1 Na at 2.98 Å
O ×4 at 0.8290 0.6718 0.4203; neighbours 1 Si at 1.58 Å, 2 Mg at 1.95–2.11 Å, 1 Na at 3.01 Å
O ×4 at 0.7499 0.4069 0.4203; neighbours 1 Si at 1.58 Å, 2 Mg at 1.95–2.11 Å, 1 Na at 3.01 Å
O ×4 at 0.9213 0.4206 0.4201; neighbours 1 Si at 1.59 Å, 1 Zn at 1.96 Å, 1 Mg at 2.10 Å, 1 Na at 3.00 Å
O ×4 at 0.1398 0.2570 0.2499; neighbours 2 Si at 1.61 Å
O ×4 at 0.3017 0.5810 0.2500; neighbours 2 Si at 1.61 Å
O ×4 at 0.0584 0.6623 0.2500; neighbours 2 Si at 1.61 Å
O ×4 at 0.8711 0.7237 0.2499; neighbours 2 Si at 1.63 Å, 1 Na at 2.35 Å
O ×4 at 0.7030 0.4445 0.2498; neighbours 2 Si at 1.63 Å, 1 Na at 2.36 Å
O ×4 at 0.9263 0.3316 0.2501; neighbours 2 Si at 1.63 Å, 1 Na at 2.35 Å
O ×4 at 0.0296 0.2505 0.3754; neighbours 2 Si at 1.61 Å, 1 Rb at 3.14 Å
O ×4 at 0.3586 0.4183 0.3761; neighbours 2 Si at 1.62 Å, 1 Rb at 3.16 Å
O ×4 at 0.1116 0.8294 0.3759; neighbours 2 Si at 1.62 Å, 1 Rb at 3.16 Å
O ×4 at 0.0297 0.2512 0.1244; neighbours 2 Si at 1.61 Å, 1 Rb at 3.15 Å
O ×4 at 0.3595 0.4189 0.1243; neighbours 2 Si at 1.61 Å, 1 Rb at 3.15 Å
O ×4 at 0.1109 0.8299 0.1243; neighbours 2 Si at 1.61 Å, 1 Rb at 3.15 Å
O ×4 at 0.9712 0.7553 0.1148; neighbours 2 Si at 1.62 Å, 1 Rb at 3.02 Å
O ×4 at 0.6369 0.5792 0.1150; neighbours 2 Si at 1.62 Å, 1 Rb at 3.02 Å
O ×4 at 0.8919 0.1657 0.1150; neighbours 2 Si at 1.62 Å, 1 Rb at 3.02 Å
O ×4 at 0.9714 0.7566 0.3847; neighbours 2 Si at 1.62 Å, 1 Rb at 3.01 Å
O ×4 at 0.6373 0.5794 0.3849; neighbours 2 Si at 1.62–1.64 Å, 1 Rb at 3.02 Å
O ×4 at 0.8917 0.1654 0.3850; neighbours 2 Si at 1.62–1.64 Å, 1 Rb at 3.02 Å
Volume 635.5 Å³ per formula unit, formation energy −149.60 eV per formula unit